# Crystal structures (calculated, machine-learned potential, ±0.05 eV/atom)

### Eu5B3O9F
Space group Pnma (No. 62), 72 atoms in the conventional cell
Cell: a = 7.185 Å, b = 14.014 Å, c = 9.781 Å
Eu ×4 at 0.7140 0.2500 0.0197; neighbours 1 F at 2.41 Å, 7 O at 2.43–2.70 Å
Eu ×8 at 0.4724 0.3876 0.7463; neighbours 9 O at 2.45–3.07 Å
Eu ×8 at 0.7527 0.3797 0.3735; neighbours 1 F at 2.43 Å, 6 O at 2.49–2.81 Å
B ×4 at 0.7197 0.2500 0.6115; neighbours 3 O at 1.37 Å
B ×8 at 0.8008 0.5388 0.5606; neighbours 3 O at 1.38 Å
O ×4 at 0.8875 0.2500 0.5449; neighbours 1 B at 1.37 Å, 5 Eu at 2.43–2.87 Å
O ×4 at 0.7175 0.2500 0.7531; neighbours 1 B at 1.39 Å, 5 Eu at 2.61–2.66 Å
O ×4 at 0.5570 0.2500 0.5383; neighbours 1 B at 1.37 Å, 5 Eu at 2.53–2.87 Å
O ×8 at 0.7208 0.4545 0.6038; neighbours 1 B at 1.38 Å, 3 Eu at 2.45–2.51 Å
O ×8 at 0.9065 0.5917 0.6508; neighbours 1 B at 1.38 Å, 4 Eu at 2.49–3.07 Å
O ×8 at 0.7779 0.5684 0.4266; neighbours 1 B at 1.38 Å, 4 Eu at 2.54–2.70 Å
F ×4 at 0.8749 0.2500 0.2355; neighbours 3 Eu at 2.41–2.43 Å
Volume 246.2 Å³ per formula unit, formation energy -3.257 eV/atom

### Eu2B2GeO8
Space group Pbcn (No. 60), 52 atoms in the conventional cell
Cell: a = 13.518 Å, b = 4.414 Å, c = 9.296 Å
Eu ×8 at 0.6402 0.4625 0.0249; neighbours 10 O at 2.29–3.22 Å
Ge ×4 at 0.5000 0.9270 0.2500; neighbours 4 O at 1.72–1.77 Å
B ×8 at 0.2003 0.5305 0.2042; neighbours 4 O at 1.44–1.50 Å
O ×8 at 0.1925 0.5358 0.0499; neighbours 1 B at 1.44 Å, 3 Eu at 2.37–2.43 Å
O ×8 at 0.1064 0.6573 0.2667; neighbours 1 B at 1.50 Å, 1 Ge at 1.77 Å, 2 Eu at 2.40–3.22 Å
O ×8 at 0.2162 0.2182 0.2598; neighbours 2 B at 1.49 Å, 3 Eu at 2.52–2.99 Å
O ×8 at 0.4959 0.7054 0.0979; neighbours 1 Ge at 1.72 Å, 2 Eu at 2.29–2.33 Å
Volume 138.7 Å³ per formula unit, formation energy -2.973 eV/atom

### LaEuB12
Space group Fm-3m (No. 225), 56 atoms in the conventional cell
Cell: a = 8.293 Å
La ×4 at 0.5000 0.0000 0.0000; neighbours 24 B at 3.05 Å, 6 Eu at 4.15 Å
Eu ×4 at 0.5000 0.5000 0.0000; neighbours 24 B at 3.05 Å, 6 La at 4.15 Å
B ×48 at 0.1004 0.2500 0.2500; neighbours 5 B at 1.67–1.75 Å, 2 Eu at 3.05 Å, 2 La at 3.05 Å
Volume 142.6 Å³ per formula unit, formation energy -0.544 eV/atom

### LaEuB12
Space group P4/mmm (No. 123), 14 atoms in the conventional cell
Cell: a = 4.147 Å, c = 8.298 Å
La ×1 at 0.0000 0.0000 0.5000; neighbours 24 B at 3.05 Å, 4 La at 4.15 Å, 2 Eu at 4.15 Å
Eu ×1 at 0.0000 0.0000 0.0000; neighbours 24 B at 3.05 Å, 4 Eu at 4.15 Å, 2 La at 4.15 Å
B ×8 at 0.2009 0.5000 0.2503; neighbours 5 B at 1.67–1.75 Å, 2 La at 3.05 Å, 2 Eu at 3.05 Å
B ×2 at 0.5000 0.5000 0.3998; neighbours 5 B at 1.66–1.75 Å, 4 La at 3.05 Å
B ×2 at 0.5000 0.5000 0.8993; neighbours 5 B at 1.67–1.75 Å, 4 Eu at 3.05 Å
Volume 142.7 Å³ per formula unit, formation energy -0.544 eV/atom

### LiEu6B3O14
Space group P2_1/c (No. 14), 96 atoms in the conventional cell
Cell: a = 8.489 Å, b = 15.677 Å, c = 12.068 Å, β = 132.27 °
Li ×4 at 0.1047 0.3874 0.9367; neighbours 4 O at 2.00–2.22 Å
Eu ×4 at 0.4445 0.1769 0.8050; neighbours 7 O at 2.25–2.45 Å
Eu ×4 at 0.0133 0.6742 0.5490; neighbours 8 O at 2.28–3.11 Å
Eu ×4 at 0.1579 0.6427 0.9246; neighbours 8 O at 2.27–2.88 Å
Eu ×4 at 0.3361 0.4865 0.7833; neighbours 7 O at 2.29–2.44 Å
Eu ×4 at 0.7649 0.4957 0.5644; neighbours 7 O at 2.30–2.44 Å
Eu ×4 at 0.5896 0.3350 0.6689; neighbours 8 O at 2.23–3.08 Å
B ×4 at 0.4589 0.1728 0.5283; neighbours 3 O at 1.37 Å
B ×4 at 0.2054 0.0007 0.6440; neighbours 3 O at 1.37–1.39 Å
B ×4 at 0.0417 0.3067 0.7244; neighbours 3 O at 1.37–1.39 Å
O ×4 at 0.1127 0.2476 0.6802; neighbours 1 B at 1.39 Å, 3 Eu at 2.38–2.51 Å
O ×4 at 0.3062 0.5338 0.0997; neighbours 1 B at 1.39 Å, 3 Eu at 2.32–3.08 Å
O ×4 at 0.0650 0.5796 0.7186; neighbours 4 Eu at 2.27–2.37 Å
O ×4 at 0.1428 0.0845 0.6153; neighbours 1 B at 1.37 Å, 1 Li at 2.00 Å, 2 Eu at 2.44–2.45 Å
O ×4 at 0.4855 0.0890 0.5112; neighbours 1 B at 1.37 Å, 3 Eu at 2.42–2.71 Å
O ×4 at 0.3600 0.2013 0.5757; neighbours 1 B at 1.37 Å, 1 Li at 2.13 Å, 3 Eu at 2.38–3.11 Å
O ×4 at 0.1706 0.5506 0.2176; neighbours 1 B at 1.37 Å, 1 Li at 2.01 Å, 2 Eu at 2.34–2.41 Å
O ×4 at 0.2966 0.4015 0.6048; neighbours 4 Eu at 2.28–2.37 Å
O ×4 at 0.4737 0.0890 0.9656; neighbours 4 Eu at 2.25–2.32 Å
O ×4 at 0.2878 0.5852 0.6234; neighbours 4 Eu at 2.29–2.36 Å
O ×4 at 0.2777 0.7677 0.6209; neighbours 4 Eu at 2.23–2.36 Å
O ×4 at 0.0485 0.7780 0.7214; neighbours 1 B at 1.37 Å, 1 Li at 2.22 Å, 3 Eu at 2.50–2.88 Å
O ×4 at 0.0529 0.3913 0.7003; neighbours 1 B at 1.37 Å, 3 Eu at 2.40–2.85 Å
O ×4 at 0.5526 0.2332 0.5054; neighbours 1 B at 1.38 Å, 3 Eu at 2.39–2.44 Å
Volume 297.1 Å³ per formula unit, formation energy -3.246 eV/atom

### Li3Eu2B3O9
Space group P2_1 (No. 4), 34 atoms in the conventional cell
Cell: a = 6.233 Å, b = 10.281 Å, c = 7.133 Å, β = 113.59 °
Li ×2 at 0.1543 0.8368 0.1745; neighbours 4 O at 1.94–2.28 Å
Li ×2 at 0.2578 0.8193 0.6844; neighbours 4 O at 2.00–2.30 Å
Li ×2 at 0.8158 0.9191 0.7403; neighbours 3 O at 1.80–1.86 Å
Eu ×2 at 0.6321 0.5969 0.5037; neighbours 6 O at 2.07–2.61 Å
Eu ×2 at 0.2536 0.4484 0.7403; neighbours 7 O at 2.15–3.07 Å
B ×2 at 0.4224 0.6669 0.0678; neighbours 3 O at 1.34–1.47 Å
B ×2 at 0.7265 0.7234 0.8898; neighbours 3 O at 1.33–1.43 Å
B ×2 at 0.2581 0.0151 0.9316; neighbours 3 O at 1.30–1.42 Å
O ×2 at 0.2720 0.6581 0.8721; neighbours 1 B at 1.34 Å, 1 Li at 2.11 Å, 1 Eu at 2.34 Å
O ×2 at 0.5753 0.5528 0.1467; neighbours 2 B at 1.42–1.47 Å, 2 Eu at 2.47–2.99 Å
O ×2 at 0.4569 0.7569 0.2171; neighbours 1 B at 1.36 Å, 1 Li at 1.97 Å, 2 Eu at 2.51–2.61 Å
O ×2 at 0.7312 0.5841 0.8946; neighbours 2 B at 1.41–1.43 Å, 2 Eu at 2.61–3.07 Å
O ×2 at 0.6250 0.7739 0.6993; neighbours 1 B at 1.35 Å, 2 Li at 1.86–2.30 Å, 1 Eu at 2.30 Å
O ×2 at 0.8248 0.7917 0.0624; neighbours 1 B at 1.33 Å, 1 Li at 1.94 Å, 1 Eu at 2.32 Å
O ×2 at 0.3161 0.5210 0.4838; neighbours 1 Li at 1.81 Å, 2 Eu at 2.07–2.15 Å
O ×2 at 0.8780 0.4303 0.5837; neighbours 2 Li at 2.05–2.09 Å, 2 Eu at 2.16–2.21 Å
O ×2 at 0.1307 0.9116 0.8653; neighbours 1 B at 1.30 Å, 3 Li at 1.80–2.28 Å
Volume 209.4 Å³ per formula unit, formation energy -2.715 eV/atom